Crystal structures (computed, ±3 kJ/mol per atom)

LiFeOF2
Space group P1 (No. 1), 20 atoms in the conventional cell
Cell: a = 5.026 Å, b = 5.407 Å, c = 8.739 Å, α = 74.00 °, β = 88.56 °, γ = 62.78 °
Li ×1 at 0.9723 0.0868 0.3233; neighbours 5 F at 1.92–2.25 Å, 1 O at 1.98 Å
Li ×1 at 0.0198 0.9387 0.6663; neighbours 4 F at 1.94–2.15 Å, 2 O at 2.10–2.32 Å
Li ×1 at 0.5456 0.9218 0.2129; neighbours 4 F at 1.84–2.19 Å, 1 O at 2.06 Å
Li ×1 at 0.6899 0.5656 0.5677; neighbours 5 F at 1.87–2.34 Å, 1 O at 2.20 Å
Fe ×1 at 0.2672 0.4535 0.4182; neighbours 1 O at 1.82 Å, 5 F at 1.94–2.05 Å
Fe ×1 at 0.7699 0.4229 0.9022; neighbours 3 O at 1.80–1.97 Å, 2 F at 1.99–2.02 Å
Fe ×1 at 0.4598 0.0560 0.8382; neighbours 3 O at 1.86–1.95 Å, 3 F at 2.01–2.20 Å
Fe ×1 at 0.2298 0.5307 0.0705; neighbours 3 O at 1.92–1.94 Å, 3 F at 1.97–2.11 Å
O ×1 at 0.2317 0.2794 0.2742; neighbours 2 Fe at 1.82–1.92 Å, 2 Li at 1.98–2.06 Å
O ×1 at 0.7108 0.2263 0.7819; neighbours 2 Fe at 1.80–1.86 Å, 2 Li at 2.10–2.20 Å
O ×1 at 0.3601 0.7357 0.8949; neighbours 3 Fe at 1.92–1.97 Å, 1 Li at 2.32 Å
O ×1 at 0.1900 0.2868 0.9559; neighbours 3 Fe at 1.88–1.94 Å
F ×1 at 0.2037 0.2340 0.6247; neighbours 2 Fe at 1.98–2.01 Å, 2 Li at 2.13–2.34 Å
F ×1 at 0.2715 0.7446 0.5207; neighbours 3 Li at 1.87–2.12 Å, 1 Fe at 2.02 Å
F ×1 at 0.7880 0.7710 0.0381; neighbours 2 Fe at 1.97–2.12 Å, 1 Li at 2.04 Å
F ×1 at 0.7023 0.2670 0.4643; neighbours 3 Li at 1.92–2.15 Å, 1 Fe at 1.94 Å
F ×1 at 0.6982 0.2492 0.1206; neighbours 2 Fe at 1.99–2.11 Å, 2 Li at 1.99–2.19 Å
F ×1 at 0.8342 0.7334 0.3880; neighbours 3 Li at 1.84–2.25 Å, 1 Fe at 1.97 Å
F ×1 at 0.2844 0.7510 0.2185; neighbours 2 Li at 1.91–2.20 Å, 2 Fe at 2.05–2.08 Å
F ×1 at 0.7707 0.7456 0.7190; neighbours 2 Li at 1.94–1.99 Å, 2 Fe at 2.02–2.20 Å
Volume 50.4 Å³ per formula unit, formation energy −1191 kJ/mol

---

Li4Co2Cr3Sn3O16
Space group P1 (No. 1), 28 atoms in the conventional cell
Cell: a = 5.963 Å, b = 5.965 Å, c = 9.461 Å, α = 89.31 °, β = 89.25 °, γ = 60.13 °
Li ×1 at 0.3461 0.3318 0.8899; neighbours 4 O at 1.95–2.06 Å
Li ×1 at 0.9592 0.0192 0.9912; neighbours 4 O at 1.73–2.10 Å
Li ×1 at 0.9839 0.0166 0.4997; neighbours 4 O at 1.74–1.99 Å
Li ×1 at 0.6695 0.6618 0.3976; neighbours 4 O at 1.94–2.02 Å
Cr ×1 at 0.6580 0.1670 0.2163; neighbours 6 O at 1.96–2.03 Å
Cr ×1 at 0.8358 0.8353 0.7088; neighbours 6 O at 1.88–1.96 Å
Cr ×1 at 0.8358 0.3444 0.7157; neighbours 6 O at 1.96–2.09 Å
Co ×1 at 0.3367 0.3209 0.4913; neighbours 6 O at 1.94–2.13 Å
Co ×1 at 0.6814 0.6607 0.9870; neighbours 6 O at 2.01–2.10 Å
Sn ×1 at 0.1680 0.6597 0.2133; neighbours 6 O at 2.02–2.07 Å
Sn ×1 at 0.1682 0.1657 0.2119; neighbours 6 O at 2.03–2.06 Å
Sn ×1 at 0.3444 0.8308 0.7157; neighbours 6 O at 2.01–2.10 Å
O ×1 at 0.1505 0.6787 0.6024; neighbours 1 Cr at 1.91 Å, 1 Li at 1.99 Å, 1 Sn at 2.10 Å, 1 Co at 2.13 Å
O ×1 at 0.0331 0.4771 0.3443; neighbours 1 Li at 1.94 Å, 2 Sn at 2.05 Å, 1 Co at 2.11 Å
O ×1 at 0.3438 0.3281 0.0982; neighbours 1 Li at 1.97 Å, 1 Cr at 1.98 Å, 2 Sn at 2.04 Å
O ×1 at 0.9875 0.0008 0.3166; neighbours 1 Li at 1.74 Å, 1 Cr at 1.96 Å, 2 Sn at 2.02 Å
O ×1 at 0.9939 0.0056 0.8094; neighbours 1 Li at 1.73 Å, 2 Cr at 1.96 Å, 1 Sn at 2.01 Å
O ×1 at 0.1623 0.1694 0.5964; neighbours 1 Co at 1.94 Å, 1 Li at 1.95 Å, 1 Cr at 2.02 Å, 1 Sn at 2.08 Å
O ×1 at 0.4837 0.4693 0.3452; neighbours 1 Cr at 1.99 Å, 1 Li at 2.02 Å, 1 Co at 2.04 Å, 1 Sn at 2.07 Å
O ×1 at 0.4859 0.0308 0.3405; neighbours 1 Cr at 1.97 Å, 1 Li at 1.98 Å, 1 Sn at 2.06 Å, 1 Co at 2.08 Å
O ×1 at 0.3200 0.8385 0.0910; neighbours 2 Sn at 2.05 Å, 1 Li at 2.10 Å, 1 Co at 2.10 Å
O ×1 at 0.6750 0.1528 0.6106; neighbours 2 Cr at 1.88–2.09 Å, 1 Li at 1.91 Å, 1 Co at 2.09 Å
O ×1 at 0.5406 0.9591 0.8387; neighbours 1 Cr at 1.96 Å, 1 Li at 1.99 Å, 1 Sn at 2.06 Å, 1 Co at 2.08 Å
O ×1 at 0.5347 0.5114 0.8422; neighbours 1 Li at 1.95 Å, 1 Cr at 1.96 Å, 1 Sn at 2.04 Å, 1 Co at 2.07 Å
O ×1 at 0.6810 0.6660 0.6029; neighbours 1 Li at 1.95 Å, 2 Cr at 1.96 Å, 1 Sn at 2.03 Å
O ×1 at 0.8284 0.8395 0.1001; neighbours 1 Li at 1.90 Å, 1 Co at 2.01 Å, 1 Cr at 2.03 Å, 1 Sn at 2.06 Å
O ×1 at 0.9635 0.5300 0.8319; neighbours 2 Cr at 1.96–1.98 Å, 1 Li at 2.06 Å, 1 Co at 2.06 Å
O ×1 at 0.8291 0.3291 0.0992; neighbours 1 Li at 1.91 Å, 1 Co at 2.01 Å, 1 Cr at 2.03 Å, 1 Sn at 2.06 Å
Volume 291.8 Å³ per formula unit, formation energy −5216 kJ/mol

---

Li3MnAl2O6
Space group P2_1/c (No. 14), 48 atoms in the conventional cell
Cell: a = 5.812 Å, b = 10.165 Å, c = 9.724 Å, β = 126.36 °
Li ×4 at 0.7860 0.4965 0.1349; neighbours 5 O at 1.91–2.13 Å
Li ×4 at 0.8093 0.8453 0.1246; neighbours 5 O at 1.88–2.07 Å
Li ×4 at 0.2597 0.4938 0.6162; neighbours 5 O at 1.91–2.24 Å
Mn ×4 at 0.2910 0.1614 0.6257; neighbours 5 O at 1.90–2.02 Å
Al ×4 at 0.7889 0.1610 0.1211; neighbours 5 O at 1.71–2.06 Å
Al ×4 at 0.2992 0.8375 0.6254; neighbours 5 O at 1.77–1.89 Å
O ×4 at 0.0226 0.1683 0.3837; neighbours 2 Al at 1.82–2.06 Å, 1 Mn at 1.90 Å, 2 Li at 2.07–2.13 Å
O ×4 at 0.5047 0.8255 0.8639; neighbours 2 Al at 1.80–1.88 Å, 1 Mn at 2.02 Å, 2 Li at 2.07–2.13 Å
O ×4 at 0.0628 0.5146 0.3757; neighbours 1 Al at 1.71 Å, 4 Li at 1.88–1.92 Å
O ×4 at 0.5652 0.4933 0.8747; neighbours 1 Al at 1.77 Å, 1 Mn at 1.90 Å, 3 Li at 1.99–2.05 Å
O ×4 at 0.5318 0.1839 0.8678; neighbours 2 Al at 1.83–2.00 Å, 1 Mn at 1.91 Å, 2 Li at 2.05–2.24 Å
O ×4 at 0.0649 0.8148 0.3857; neighbours 2 Al at 1.80–1.89 Å, 1 Mn at 2.02 Å, 2 Li at 2.07–2.10 Å
Volume 115.6 Å³ per formula unit, formation energy −3147 kJ/mol